Crystal structures (calculated, ±1.2 kcal/mol per atom)

NaH7Si8O20
Space group P1 (No. 1), 144 atoms in the conventional cell
Cell: a = 7.200 Å, b = 14.540 Å, c = 47.037 Å, α = 96.94 °, β = 90.21 °, γ = 90.07 °
Na: neighbours 4 to 7 O at 2.23–3.03 Å
Si: neighbours 4 O at 1.56–1.66 Å
H: neighbours 1 O at 0.96–1.04 Å
O: neighbours 0 to 2 H at 0.96–1.04 Å, 0 to 2 Si at 1.56–1.66 Å, 0 to 2 Na at 2.23–3.03 Å
Volume 1221.9 Å³ per formula unit, formation energy -2077 kcal/mol

---

Na4H18Si4O19
Space group P2_1/c (No. 14), 180 atoms in the conventional cell
Cell: a = 9.759 Å, b = 12.344 Å, c = 14.746 Å, β = 104.73 °
Na ×4 at 0.0531 0.8809 0.5683
Na ×4 at 0.7630 0.6390 0.5569
Na ×4 at 0.3054 0.6068 0.5701
Na ×4 at 0.4881 0.8759 0.5523
Si ×4 at 0.5907 0.6788 0.7260
Si ×4 at 0.8498 0.8182 0.7312
Si ×4 at 0.3369 0.8276 0.7322
Si ×4 at 0.0967 0.6692 0.7365
H ×4 at 0.9987 0.0953 0.6190
H ×4 at 0.1604 0.0979 0.6223
H ×4 at 0.6685 0.8255 0.4344
H ×4 at 0.7490 0.8528 0.5374
H ×4 at 0.0245 0.6474 0.5435
H ×4 at 0.9504 0.6863 0.4418
H ×4 at 0.2556 0.7900 0.4297
H ×4 at 0.3687 0.7060 0.4252
H ×4 at 0.8604 0.9785 0.6568
H ×4 at 0.5895 0.5186 0.6520
H ×4 at 0.9181 0.4246 0.6215
H ×4 at 0.7607 0.4280 0.6241
H ×4 at 0.3333 0.9893 0.6598
H ×4 at 0.1099 0.5075 0.6632
H ×4 at 0.6711 0.0703 0.6325
H ×4 at 0.5123 0.0775 0.6366
H ×4 at 0.4241 0.3986 0.6262
H ×4 at 0.2633 0.3959 0.6301
O ×4 at 0.0690 0.0702 0.5867
O ×4 at 0.6737 0.8083 0.5001
O ×4 at 0.9729 0.7073 0.5081
O ×4 at 0.3310 0.7472 0.4703
O ×4 at 0.3943 0.8815 0.8321
O ×4 at 0.9020 0.8730 0.8310
O ×4 at 0.1514 0.6172 0.8374
O ×4 at 0.6488 0.6215 0.8240
O ×4 at 0.8694 0.8999 0.6469
O ×4 at 0.9296 0.7058 0.7139
O ×4 at 0.4284 0.7245 0.7096
O ×4 at 0.5793 0.5966 0.6364
O ×4 at 0.6821 0.7834 0.7065
O ×4 at 0.1762 0.7800 0.7173
O ×4 at 0.8271 0.4576 0.5911
O ×4 at 0.3230 0.9110 0.6437
O ×4 at 0.1177 0.5866 0.6532
O ×4 at 0.5762 0.0419 0.6050
O ×4 at 0.3284 0.4239 0.5955
Volume 429.5 Å³ per formula unit, formation energy -1894 kcal/mol

---

Na2H16SiO11
Space group P2_1/c (No. 14), 120 atoms in the conventional cell
Cell: a = 8.865 Å, b = 13.355 Å, c = 9.954 Å, β = 119.80 °
Na ×4 at 0.1560 0.7612 0.2368
Na ×4 at 0.1536 0.9273 0.5080
Si ×4 at 0.7899 0.9216 0.9984
H ×4 at 0.5439 0.9673 0.7800
H ×4 at 0.0321 0.9010 0.9858
H ×4 at 0.4497 0.8185 0.7269
H ×4 at 0.3566 0.7488 0.5815
H ×4 at 0.0501 0.9411 0.7528
H ×4 at 0.8871 0.8886 0.6164
H ×4 at 0.3064 0.9642 0.2973
H ×4 at 0.4240 0.8878 0.4226
H ×4 at 0.2937 0.8873 0.9564
H ×4 at 0.4822 0.8482 0.9949
H ×4 at 0.8722 0.8187 0.2523
H ×4 at 0.9539 0.7449 0.3953
H ×4 at 0.6688 0.9244 0.2186
H ×4 at 0.6449 0.9046 0.3620
H ×4 at 0.6732 0.7662 0.5597
H ×4 at 0.6588 0.8635 0.6428
O ×4 at 0.8512 0.0323 0.0612
O ×4 at 0.7049 0.8595 0.0824
O ×4 at 0.6462 0.9257 0.8065
O ×4 at 0.9544 0.8569 0.0077
O ×4 at 0.3373 0.7940 0.6499
O ×4 at 0.9970 0.9201 0.6424
O ×4 at 0.3055 0.9126 0.3653
O ×4 at 0.3608 0.8281 0.9551
O ×4 at 0.9814 0.7985 0.3445
O ×4 at 0.6461 0.9572 0.2957
O ×4 at 0.6595 0.8401 0.5504
Volume 255.6 Å³ per formula unit, formation energy -996 kcal/mol

---

NaH3Si2O6
Space group Fdd2 (No. 43), 192 atoms in the conventional cell
Cell: a = 15.908 Å, b = 18.183 Å, c = 7.088 Å
Na ×16 at 0.1106 0.0123 0.3647
Si ×16 at 0.1467 0.0239 0.8725
Si ×16 at 0.0252 0.1591 0.8772
H ×16 at 0.2341 0.1371 0.5048
H ×16 at 0.2463 0.1311 0.7225
H ×16 at 0.1602 0.1768 0.2850
O ×16 at 0.0790 0.0866 0.8201
O ×16 at 0.0920 0.2250 0.9321
O ×16 at 0.2411 0.1661 0.6208
O ×16 at 0.2073 0.1032 0.2852
O ×16 at 0.1296 0.2251 0.3013
O ×16 at 0.2357 0.0641 0.9235
Volume 128.1 Å³ per formula unit, formation energy -636 kcal/mol

---

Na3H5SiO6
Space group Pbca (No. 61), 120 atoms in the conventional cell
Cell: a = 9.946 Å, b = 11.308 Å, c = 10.364 Å
Na ×8 at 0.2532 0.4368 0.6067
Na ×8 at 0.5590 0.5819 0.6190
Na ×8 at 0.4345 0.3439 0.0432
Si ×8 at 0.5256 0.3587 0.7465
H ×8 at 0.3189 0.2878 0.7984
H ×8 at 0.6826 0.3059 0.3741
H ×8 at 0.6331 0.3569 0.5091
H ×8 at 0.3176 0.6660 0.8384
H ×8 at 0.3848 0.5431 0.8601
O ×8 at 0.4785 0.3703 0.5980
O ×8 at 0.5333 0.4852 0.8195
O ×8 at 0.6664 0.2879 0.7614
O ×8 at 0.4133 0.2751 0.8261
O ×8 at 0.6996 0.3687 0.4403
O ×8 at 0.3100 0.5940 0.8918
Volume 145.7 Å³ per formula unit, formation energy -635 kcal/mol

---

Na2H10SiO8
Space group P-1 (No. 2), 42 atoms in the conventional cell
Cell: a = 6.617 Å, b = 7.877 Å, c = 8.512 Å, α = 108.89 °, β = 98.33 °, γ = 104.66 °
Na ×2 at 0.1837 0.4555 0.8493
Na ×2 at 0.6314 0.3156 0.6628
Si ×2 at 0.9714 0.0366 0.7673
H ×2 at 0.7823 0.9217 0.9356
H ×2 at 0.9216 0.1378 0.5459
H ×2 at 0.2089 0.3118 0.5139
H ×2 at 0.3450 0.5273 0.6075
H ×2 at 0.2516 0.8082 0.6511
H ×2 at 0.5036 0.8425 0.7092
H ×2 at 0.4316 0.2324 0.9210
H ×2 at 0.6395 0.1704 0.9118
H ×2 at 0.8872 0.6799 0.9038
H ×2 at 0.9586 0.6800 0.7391
O ×2 at 0.1728 0.1827 0.9233
O ×2 at 0.0115 0.8532 0.6435
O ×2 at 0.7602 0.9783 0.8484
O ×2 at 0.8863 0.1556 0.6575
O ×2 at 0.3262 0.4028 0.6140
O ×2 at 0.3702 0.7588 0.6238
O ×2 at 0.5862 0.2768 0.9214
O ×2 at 0.9211 0.5975 0.8029
Volume 196.7 Å³ per formula unit, formation energy -763 kcal/mol

---

Na2H12SiO9
Space group P2_1 (No. 4), 48 atoms in the conventional cell
Cell: a = 6.281 Å, b = 5.877 Å, c = 11.276 Å, β = 101.73 °
Na ×2 at 0.4289 0.4966 0.8667
Na ×2 at 0.0709 0.4678 0.6168
Si ×2 at 0.7917 0.0130 0.8719
H ×2 at 0.0434 0.7114 0.8400
H ×2 at 0.9406 0.4706 0.8458
H ×2 at 0.8391 0.8826 0.6325
H ×2 at 0.0685 0.9494 0.6233
H ×2 at 0.5249 0.7611 0.6869
H ×2 at 0.5316 0.5197 0.6287
H ×2 at 0.6596 0.2624 0.5011
H ×2 at 0.6899 0.1982 0.6376
H ×2 at 0.4014 0.0845 0.7292
H ×2 at 0.1958 0.0832 0.7922
H ×2 at 0.2092 0.2225 0.9943
H ×2 at 0.1832 0.8371 0.0095
O ×2 at 0.6857 0.8196 0.9530
O ×2 at 0.9469 0.0514 0.1840
O ×2 at 0.9481 0.8543 0.5834
O ×2 at 0.4333 0.6264 0.6576
O ×2 at 0.7047 0.3251 0.5820
O ×2 at 0.2555 0.1483 0.7253
O ×2 at 0.7301 0.2701 0.9146
O ×2 at 0.3336 0.4876 0.2660
O ×2 at 0.0513 0.9829 0.8975
Volume 203.8 Å³ per formula unit, formation energy -840 kcal/mol

---

Na2H2Si3O8
Space group P2_1/c (No. 14), 60 atoms in the conventional cell
Cell: a = 7.277 Å, b = 12.689 Å, c = 9.030 Å, β = 119.19 °
Na ×4 at 0.6454 0.3310 0.4931
Na ×4 at 0.7961 0.9223 0.9642
Si ×4 at 0.7546 0.1029 0.6788
Si ×4 at 0.8582 0.8042 0.3108
Si ×4 at 0.7220 0.8695 0.5641
H ×4 at 0.6561 0.4962 0.7028
H ×4 at 0.7042 0.4021 0.8245
O ×4 at 0.8207 0.0870 0.8700
O ×4 at 0.7600 0.9944 0.5818
O ×4 at 0.7071 0.8833 0.1703
O ×4 at 0.5223 0.1566 0.5623
O ×4 at 0.8597 0.8126 0.4918
O ×4 at 0.8944 0.1875 0.6381
O ×4 at 0.7917 0.6807 0.2495
O ×4 at 0.6185 0.4212 0.7072
Volume 182.0 Å³ per formula unit, formation energy -893 kcal/mol